## Crystal structures (calculated, machine-learned potential, ±5 kJ/mol per atom)

KC2
Space group Immm (No. 71), 6 atoms in the conventional cell
Cell: a = 3.640 Å, b = 5.392 Å, c = 5.966 Å
K ×2 at 0.5000 0.0000 0.5000; neighbours 8 C at 2.94–3.05 Å, 10 K at 3.64–4.41 Å
C ×4 at 0.6744 0.0000 0.0000; neighbours 1 C at 1.27 Å, 4 K at 2.94–3.05 Å
Volume 58.5 Å³ per formula unit, formation energy 326 kJ/mol

---

MgSm3BiRu4O14
Space group R3m (No. 160), 69 atoms in the conventional cell
Cell: a = 7.367 Å, c = 17.912 Å
Sm ×9 at 0.5006 0.4994 0.8754; neighbours 8 O at 2.24–2.55 Å
Mg ×3 at 0.6667 0.3333 0.3328; neighbours 6 O at 2.15 Å
Bi ×3 at 0.6667 0.3333 0.7092; neighbours 8 O at 2.26–2.58 Å
Ru ×3 at 0.6667 0.3333 0.2001; neighbours 6 O at 1.95–2.11 Å
Ru ×9 at 0.8236 0.1764 0.0443; neighbours 6 O at 1.94–2.10 Å
O ×3 at 0.6667 0.3333 0.5804; neighbours 3 Sm at 2.24 Å, 1 Bi at 2.31 Å
O ×3 at 0.6667 0.3333 0.8355; neighbours 3 Sm at 2.24 Å, 1 Bi at 2.26 Å
O ×9 at 0.8039 0.6077 0.1520; neighbours 2 Ru at 1.94 Å, 2 Sm at 2.55 Å
O ×9 at 0.5315 0.0630 0.0152; neighbours 2 Ru at 1.95 Å, 1 Sm at 2.53 Å, 1 Bi at 2.58 Å
O ×9 at 0.8610 0.7219 0.9301; neighbours 2 Ru at 2.10 Å, 1 Mg at 2.17 Å, 2 Sm at 2.52 Å
O ×9 at 0.4708 0.9417 0.7357; neighbours 2 Ru at 2.10 Å, 1 Mg at 2.15 Å, 1 Sm at 2.53 Å, 1 Bi at 2.54 Å
Volume 280.6 Å³ per formula unit, formation energy -4468 kJ/mol

---

CsYbBr3
Space group Pm-3m (No. 221), 5 atoms in the conventional cell
Cell: a = 5.690 Å
Cs ×1 at 0.5000 0.5000 0.5000; neighbours 12 Br at 4.02 Å
Yb ×1 at 0.0000 0.0000 0.0000; neighbours 6 Br at 2.84 Å
Br ×3 at 0.5000 0.0000 0.0000; neighbours 2 Yb at 2.84 Å, 4 Cs at 4.02 Å
Volume 184.2 Å³ per formula unit, formation energy -1070 kJ/mol


## Crystal structure (±0.03 eV per atom)

KSbO2
Space group C2/c (No. 15), 16 atoms in the conventional cell
Cell: a = 7.821 Å, b = 8.098 Å, c = 5.583 Å, β = 124.69 °
K ×4 at 0.5000 0.8671 0.7500
Sb ×4 at 0.5000 0.5998 0.2500
O ×8 at 0.8190 0.0527 0.7820
Volume 72.7 Å³ per formula unit, formation energy -6.87 eV per formula unit